## Crystal structures (computed, ±0.05 eV per atom)

### Sr2CrNbO6
Space group Fm-3m (No. 225), 40 atoms in the conventional cell
Cell: a = 7.852 Å
Sr ×8 at 0.7500 0.2500 0.7500; neighbours 12 O at 2.78 Å
Nb ×4 at 0.0000 0.5000 0.5000; neighbours 6 O at 1.97 Å
Cr ×4 at 0.5000 0.0000 0.0000; neighbours 6 O at 1.96 Å
O ×24 at 0.7503 0.5000 0.0000; neighbours 1 Cr at 1.96 Å, 1 Nb at 1.97 Å, 4 Sr at 2.78 Å
Volume 121.0 Å³ per formula unit, formation energy −30.95 eV per formula unit
Same arrangement of atoms: Rb2LiVCl6, K2NaRhF6, Rb2CuTaCl6, K2AgTbCl6

### Cr3Ti3Nb2O16
Space group P1 (No. 1), 24 atoms in the conventional cell
Cell: a = 5.828 Å, b = 5.863 Å, c = 9.182 Å, α = 90.43 °, β = 90.73 °, γ = 119.70 °
Ti ×1 at 0.6629 0.8181 0.7132; neighbours 6 O at 1.87–2.07 Å
Ti ×1 at 0.8238 0.1623 0.2161; neighbours 6 O at 1.89–2.06 Å, 1 Ti at 2.89 Å
Ti ×1 at 0.8271 0.6573 0.2216; neighbours 6 O at 1.88–2.08 Å, 1 Ti at 2.89 Å
Nb ×1 at 0.6574 0.3241 0.4975; neighbours 6 O at 1.88–2.14 Å
Nb ×1 at 0.3147 0.6507 0.9960; neighbours 6 O at 1.88–2.18 Å
Cr ×1 at 0.3382 0.1674 0.2081; neighbours 6 O at 1.96–1.99 Å
Cr ×1 at 0.1672 0.3424 0.7079; neighbours 6 O at 1.96–2.00 Å
Cr ×1 at 0.1867 0.8469 0.7214; neighbours 6 O at 1.81–2.10 Å
O ×1 at 0.8251 0.1651 0.5989; neighbours 1 Nb at 1.89 Å, 1 Cr at 1.98 Å, 1 Ti at 2.07 Å
O ×1 at 0.9607 0.4772 0.3381; neighbours 2 Ti at 1.92–1.95 Å, 1 Nb at 2.14 Å
O ×1 at 0.6752 0.3359 0.1037; neighbours 2 Ti at 1.93–1.95 Å, 1 Cr at 1.97 Å
O ×1 at 0.0010 0.9999 0.3090; neighbours 2 Ti at 1.91 Å, 1 Cr at 1.96 Å
O ×1 at 0.0089 0.0023 0.8054; neighbours 2 Cr at 1.86–1.96 Å, 1 Ti at 1.93 Å
O ×1 at 0.8314 0.6607 0.5989; neighbours 1 Nb at 1.94 Å, 1 Ti at 1.96 Å, 1 Cr at 2.10 Å
O ×1 at 0.5256 0.0430 0.3362; neighbours 1 Ti at 1.89 Å, 1 Cr at 1.97 Å, 1 Nb at 2.04 Å
O ×1 at 0.5252 0.4817 0.3368; neighbours 1 Ti at 1.88 Å, 1 Cr at 1.98 Å, 1 Nb at 2.08 Å
O ×1 at 0.6564 0.8265 0.0989; neighbours 1 Nb at 1.96 Å, 2 Ti at 2.01–2.05 Å
O ×1 at 0.3384 0.1721 0.5993; neighbours 1 Nb at 1.88 Å, 2 Cr at 2.00–2.02 Å
O ×1 at 0.4858 0.5309 0.8351; neighbours 1 Ti at 1.87 Å, 1 Cr at 1.98 Å, 1 Nb at 2.09 Å
O ×1 at 0.4781 0.9631 0.8368; neighbours 1 Cr at 1.81 Å, 1 Ti at 2.02 Å, 1 Nb at 2.18 Å
O ×1 at 0.3305 0.6806 0.6059; neighbours 2 Cr at 1.90–1.97 Å, 1 Ti at 1.94 Å
O ×1 at 0.1640 0.3316 0.0964; neighbours 1 Nb at 1.88 Å, 1 Cr at 1.99 Å, 1 Ti at 2.06 Å
O ×1 at 0.0477 0.5330 0.8352; neighbours 2 Cr at 1.93–1.97 Å, 1 Nb at 1.98 Å
O ×1 at 0.1681 0.8268 0.0992; neighbours 1 Nb at 1.89 Å, 1 Cr at 1.99 Å, 1 Ti at 2.08 Å
Volume 272.5 Å³ per formula unit, formation energy −64.66 eV per formula unit

### Zn2CrNb2O8
Space group Cc (No. 9), 52 atoms in the conventional cell
Cell: a = 19.053 Å, b = 5.919 Å, c = 5.185 Å, β = 91.17 °
Nb ×4 at 0.1172 0.1603 0.7352; neighbours 6 O at 1.85–2.25 Å
Nb ×4 at 0.3846 0.6590 0.7583; neighbours 6 O at 1.82–2.22 Å
Zn ×4 at 0.2800 0.1545 0.7568; neighbours 4 O at 1.96–2.11 Å
Zn ×4 at 0.2229 0.6524 0.7383; neighbours 4 O at 1.95–2.13 Å
Cr ×4 at 0.0003 0.6479 0.7585; neighbours 6 O at 2.02–2.25 Å
O ×4 at 0.0725 0.1084 0.0631; neighbours 2 Nb at 1.94–2.00 Å, 1 Cr at 2.25 Å
O ×4 at 0.4308 0.6202 0.4283; neighbours 2 Nb at 1.95–2.06 Å, 1 Cr at 2.11 Å
O ×4 at 0.0583 0.3768 0.5932; neighbours 1 Nb at 1.85 Å, 2 Cr at 2.04–2.14 Å
O ×4 at 0.4412 0.8569 0.9309; neighbours 1 Nb at 1.82 Å, 2 Cr at 2.02–2.25 Å
O ×4 at 0.1825 0.1031 0.4391; neighbours 1 Zn at 1.95 Å, 2 Nb at 2.02–2.25 Å
O ×4 at 0.3193 0.5980 0.0546; neighbours 1 Zn at 1.96 Å, 2 Nb at 2.03–2.22 Å
O ×4 at 0.1941 0.6454 0.3670; neighbours 3 Zn at 1.97–2.11 Å, 1 Nb at 1.97 Å
O ×4 at 0.3090 0.1421 0.1289; neighbours 3 Zn at 1.96–2.13 Å, 1 Nb at 1.97 Å
Volume 146.1 Å³ per formula unit, formation energy −31.11 eV per formula unit

### Nb2CrOs
Space group Fm-3m (No. 225), 16 atoms in the conventional cell
Cell: a = 6.264 Å
Nb ×8 at 0.2500 0.7500 0.7500; neighbours 4 Cr at 2.71 Å, 4 Os at 2.71 Å, 6 Nb at 3.13 Å
Cr ×4 at 0.0000 0.5000 0.0000; neighbours 8 Nb at 2.71 Å, 6 Os at 3.13 Å
Os ×4 at 0.0000 0.0000 0.0000; neighbours 8 Nb at 2.71 Å, 6 Cr at 3.13 Å
Volume 61.4 Å³ per formula unit, formation energy −0.81 eV per formula unit
Same arrangement of atoms: MgIr2Al, MgTiCo2, TiRu2Ge, LiTi2Ir

### NbCr2Re
Space group Fm-3m (No. 225), 16 atoms in the conventional cell
Cell: a = 6.060 Å
Nb ×4 at 0.0000 0.5000 0.0000; neighbours 8 Cr at 2.62 Å, 6 Re at 3.03 Å
Cr ×8 at 0.7500 0.7500 0.7500; neighbours 4 Re at 2.62 Å, 4 Nb at 2.62 Å, 6 Cr at 3.03 Å
Re ×4 at 0.0000 0.0000 0.0000; neighbours 8 Cr at 2.62 Å, 6 Nb at 3.03 Å
Volume 55.6 Å³ per formula unit, formation energy −0.15 eV per formula unit
Same arrangement of atoms: Hf2MoRh, TiOs2Al, ZrNbRu2, YbAg2Cd

### Nb2CrRu
Space group P4/mmm (No. 123), 4 atoms in the conventional cell
Cell: a = 4.420 Å, c = 3.118 Å
Nb ×2 at 0.5000 0.0000 0.5000; neighbours 4 Ru at 2.70 Å, 4 Cr at 2.70 Å, 6 Nb at 3.12 Å
Cr ×1 at 0.0000 0.0000 0.0000; neighbours 8 Nb at 2.70 Å, 2 Cr at 3.12 Å, 4 Ru at 3.13 Å
Ru ×1 at 0.5000 0.5000 0.0000; neighbours 8 Nb at 2.70 Å, 2 Ru at 3.12 Å, 4 Cr at 3.13 Å
Volume 60.9 Å³ per formula unit, formation energy −0.72 eV per formula unit
Same arrangement of atoms: ZrTaOs2, Nb2MnTc, Zr2TcFe, MgCo2Sn

### CrNb3S6
Space group P6_322 (No. 182), 20 atoms in the conventional cell
Cell: a = 5.724 Å, c = 12.083 Å
Nb ×2 at 0.0000 0.0000 0.0000; neighbours 6 S at 2.47 Å
Nb ×4 at 0.6667 0.3333 0.4973; neighbours 6 S at 2.46–2.50 Å
Cr ×2 at 0.6667 0.3333 0.7500; neighbours 6 S at 2.39 Å
S ×12 at 0.3324 0.0005 0.8693; neighbours 1 Cr at 2.39 Å, 3 Nb at 2.46–2.50 Å
Volume 171.4 Å³ per formula unit, formation energy −12.75 eV per formula unit
Same arrangement of atoms: FeNb3Se6, RhTa3S6, NiNb3Se6, TiNb3S6

### CrNbS5
Space group P2_1/m (No. 11), 14 atoms in the conventional cell
Cell: a = 8.647 Å, b = 3.365 Å, c = 9.819 Å, β = 115.51 °
Nb ×2 at 0.7279 0.2500 0.1388; neighbours 8 S at 2.50–2.59 Å
Cr ×2 at 0.4309 0.2500 0.6008; neighbours 6 S at 2.30–2.43 Å
S ×2 at 0.3564 0.2500 0.3463; neighbours 3 Cr at 2.30–2.38 Å
S ×2 at 0.4872 0.2500 0.8653; neighbours 1 Cr at 2.43 Å, 3 Nb at 2.50–2.59 Å
S ×2 at 0.7708 0.2500 0.4122; neighbours 2 Cr at 2.39 Å, 1 Nb at 2.55 Å
S ×2 at 0.0329 0.2500 0.7532; neighbours 1 S at 2.06 Å, 2 Nb at 2.52 Å
S ×2 at 0.1574 0.2500 0.9851; neighbours 1 S at 2.06 Å, 2 Nb at 2.52 Å
Volume 128.9 Å³ per formula unit, formation energy −5.94 eV per formula unit


## Crystal structures (±0.05 eV/atom)

### Li2Cr3NbO8
Space group R-3m (No. 166), 42 atoms in the conventional cell
Cell: a = 5.873 Å, c = 14.561 Å
Li ×6 at 0.3333 0.6667 0.7953; neighbours 4 O at 1.98 Å
Nb ×3 at 0.6667 0.3333 0.8333; neighbours 6 O at 1.98 Å
Cr ×9 at 0.0000 0.5000 0.0000; neighbours 6 O at 1.97–2.01 Å
O ×6 at 0.3333 0.6667 0.9312; neighbours 3 Cr at 1.97 Å, 1 Li at 1.98 Å
O ×18 at 0.5151 0.0302 0.7475; neighbours 1 Li at 1.98 Å, 1 Nb at 1.98 Å, 2 Cr at 2.01 Å
Volume 145.0 Å³ per formula unit, formation energy -2.499 eV/atom

---

### VAsO5
Space group P2_12_12_1 (No. 19), 28 atoms in the conventional cell
Cell: a = 7.138 Å, b = 7.512 Å, c = 8.318 Å
V ×4 at 0.5587 0.7253 0.6618; neighbours 4 O at 1.57–1.80 Å
As ×4 at 0.3339 0.0545 0.1935; neighbours 4 O at 1.60–1.73 Å
O ×4 at 0.3416 0.4053 0.8807; neighbours 1 V at 1.57 Å
O ×4 at 0.4214 0.0736 0.0007; neighbours 1 As at 1.73 Å, 1 V at 1.77 Å
O ×4 at 0.4877 0.0410 0.3334; neighbours 1 As at 1.60 Å
O ×4 at 0.1808 0.2320 0.2069; neighbours 1 As at 1.73 Å, 1 V at 1.78 Å
O ×4 at 0.1864 0.8752 0.1755; neighbours 1 As at 1.72 Å, 1 V at 1.80 Å
Volume 111.5 Å³ per formula unit, formation energy -1.715 eV/atom

---

### Nd2USe5
Space group Pnma (No. 62), 32 atoms in the conventional cell
Cell: a = 12.285 Å, b = 8.374 Å, c = 7.756 Å
Nd ×8 at 0.1777 0.4993 0.0255; neighbours 8 Se at 2.98–3.16 Å
U ×4 at 0.0080 0.7500 0.5738; neighbours 8 Se at 2.78–3.83 Å
Se ×8 at 0.9034 0.9564 0.3332; neighbours 2 U at 2.78–2.85 Å, 2 Nd at 2.98–3.01 Å
Se ×4 at 0.1857 0.7500 0.3301; neighbours 1 U at 2.89 Å, 4 Nd at 3.08–3.16 Å
Se ×4 at 0.0009 0.7500 0.9577; neighbours 1 U at 2.98 Å, 4 Nd at 3.03–3.07 Å
Se ×4 at 0.7838 0.7500 0.6948; neighbours 2 U at 2.91–3.83 Å, 4 Nd at 3.00–3.05 Å
Volume 199.5 Å³ per formula unit, formation energy -2.003 eV/atom

---

### TlNbO14
Space group P1 (No. 1), 32 atoms in the conventional cell
Cell: a = 6.847 Å, b = 8.579 Å, c = 9.252 Å, α = 76.59 °, β = 69.31 °, γ = 80.40 °
Nb ×1 at 0.8793 0.4860 0.8272; neighbours 7 O at 1.74–2.37 Å
Nb ×1 at 0.5320 0.2623 0.0613; neighbours 8 O at 1.80–2.80 Å
Tl ×1 at 0.0695 0.0822 0.0066; neighbours 8 O at 2.10–2.99 Å
Tl ×1 at 0.7653 0.9259 0.5413; neighbours 4 O at 2.51–3.14 Å
O ×1 at 0.1220 0.5280 0.8988; neighbours 1 O at 1.31 Å, 1 Nb at 2.10 Å
O ×1 at 0.9788 0.3126 0.6900; neighbours 1 O at 1.45 Å, 1 Nb at 2.05 Å
O ×1 at 0.3512 0.7293 0.5093; neighbours 1 O at 1.21 Å
O ×1 at 0.1278 0.3675 0.3293; neighbours 1 O at 1.19 Å
O ×1 at 0.3067 0.1917 0.0486; neighbours 1 Nb at 1.80 Å, 1 Tl at 2.19 Å
O ×1 at 0.0373 0.2851 0.2916; neighbours 1 O at 1.19 Å
O ×1 at 0.6053 0.4102 0.4461; neighbours 1 O at 1.21 Å
O ×1 at 0.9918 0.7571 0.2083; neighbours 2 O at 1.26–1.49 Å, 1 Tl at 2.99 Å
O ×1 at 0.5452 0.6982 0.0731; neighbours 2 O at 1.24–1.29 Å
O ×1 at 0.5926 0.4405 0.8873; neighbours 2 Nb at 1.92 Å
O ×1 at 0.7003 0.1591 0.7902; neighbours 1 O at 1.28 Å, 1 Nb at 2.66 Å
O ×1 at 0.6632 0.9996 0.0731; neighbours 1 O at 1.36 Å, 1 Nb at 2.28 Å, 1 Tl at 2.80 Å
O ×1 at 0.2256 0.9293 0.7484; neighbours 2 O at 1.33–1.35 Å, 1 Tl at 2.78 Å
O ×1 at 0.0334 0.9179 0.8530; neighbours 1 O at 1.33 Å, 1 Tl at 2.32 Å
O ×1 at 0.4845 0.3095 0.5186; neighbours 1 O at 1.21 Å
O ×1 at 0.5881 0.9530 0.2321; neighbours 2 O at 1.33–1.36 Å, 1 Nb at 2.80 Å
O ×1 at 0.4705 0.7361 0.9641; neighbours 1 O at 1.24 Å
O ×1 at 0.5082 0.0842 0.2951; neighbours 1 O at 1.33 Å, 1 Nb at 2.31 Å
O ×1 at 0.8824 0.6671 0.6940; neighbours 1 Nb at 1.74 Å, 1 Tl at 2.51 Å
O ×1 at 0.2065 0.4389 0.7904; neighbours 1 O at 1.31 Å, 1 Nb at 2.13 Å
O ×1 at 0.8785 0.6845 0.3382; neighbours 1 O at 1.26 Å, 1 Tl at 2.94 Å
O ×1 at 0.3977 0.3902 0.2134; neighbours 1 Nb at 1.87 Å
O ×1 at 0.2933 0.6823 0.4193; neighbours 1 O at 1.21 Å
O ×1 at 0.8220 0.2374 0.6649; neighbours 2 O at 1.28–1.45 Å
O ×1 at 0.3345 0.0230 0.7853; neighbours 1 O at 1.35 Å, 2 Tl at 2.30–3.14 Å
O ×1 at 0.0375 0.9147 0.2260; neighbours 1 O at 1.49 Å, 2 Tl at 2.16–2.87 Å
O ×1 at 0.8416 0.2792 0.0290; neighbours 2 Nb at 2.06–2.23 Å, 1 Tl at 2.10 Å
O ×1 at 0.7275 0.6173 0.0462; neighbours 1 O at 1.29 Å, 1 Nb at 2.37 Å
Volume 246.2 Å³ per formula unit, formation energy -0.399 eV/atom

---

### Li7Co3Mn2O12
Space group P2/m (No. 10), 24 atoms in the conventional cell
Cell: a = 4.882 Å, b = 2.833 Å, c = 14.184 Å, β = 91.07 °
Li ×2 at 0.3518 0.5000 0.3590; neighbours 6 O at 1.89–2.39 Å
Li ×1 at 0.0000 0.5000 0.0000; neighbours 6 O at 2.07–2.10 Å
Li ×2 at 0.8319 0.0000 0.3481; neighbours 6 O at 1.89–2.30 Å
Li ×1 at 0.5000 0.0000 0.0000; neighbours 6 O at 2.08 Å
Li ×1 at 0.5000 0.0000 0.5000; neighbours 6 O at 1.97–2.05 Å
Mn ×2 at 0.1749 0.0000 0.1677; neighbours 6 O at 1.89–1.97 Å
Co ×2 at 0.6738 0.5000 0.1659; neighbours 6 O at 1.91–1.94 Å
Co ×1 at 0.0000 0.5000 0.5000; neighbours 6 O at 1.84–1.92 Å
O ×2 at 0.0099 0.5000 0.2376; neighbours 1 Co at 1.91 Å, 2 Mn at 1.92 Å, 3 Li at 2.30–2.38 Å
O ×2 at 0.3042 0.5000 0.5781; neighbours 1 Co at 1.84 Å, 5 Li at 1.89–2.05 Å
O ×2 at 0.6624 0.5000 0.9093; neighbours 1 Co at 1.94 Å, 2 Mn at 1.97 Å, 3 Li at 2.07 Å
O ×2 at 0.5114 0.0000 0.2362; neighbours 1 Mn at 1.89 Å, 2 Co at 1.91 Å, 3 Li at 2.21–2.39 Å
O ×2 at 0.8468 0.0000 0.5738; neighbours 4 Li at 1.90–1.97 Å, 2 Co at 1.92 Å
O ×2 at 0.1616 0.0000 0.9074; neighbours 2 Co at 1.94 Å, 1 Mn at 1.94 Å, 3 Li at 2.09 Å
Volume 196.2 Å³ per formula unit, formation energy -1.851 eV/atom

---

### Mg6ZrC
Space group Amm2 (No. 38), 16 atoms in the conventional cell
Cell: a = 4.556 Å, b = 7.736 Å, c = 10.063 Å
Mg ×4 at 0.5000 0.1945 0.5886; neighbours 9 Mg at 3.01–3.50 Å, 2 Zr at 3.17–3.26 Å
Mg ×2 at 0.5000 0.0000 0.2971; neighbours 10 Mg at 2.92–3.30 Å, 2 Zr at 3.93 Å
Mg ×4 at 0.0000 0.2280 0.3457; neighbours 1 C at 2.13 Å, 8 Mg at 2.92–3.50 Å, 2 Zr at 3.11 Å
Mg ×2 at 0.0000 0.0000 0.0904; neighbours 1 C at 2.13 Å, 10 Mg at 3.08–3.28 Å, 2 Zr at 3.21 Å
Zr ×2 at 0.5000 0.0000 0.8657; neighbours 2 C at 2.28 Å, 12 Mg at 3.11–3.93 Å
C ×2 at 0.0000 0.0000 0.8783; neighbours 3 Mg at 2.13 Å, 2 Zr at 2.28 Å
Volume 177.3 Å³ per formula unit, formation energy 0.202 eV/atom


## Polymorphs of Mg6NbCr (±5 kJ/mol)

A) Amm2, 161.5 Å³ per formula unit, energy above the lowest 27.2 kJ/mol; a = 4.919 Å, b = 6.002 Å, c = 10.939 Å
   Mg (0.500, 0.250, 0.422): 8 Mg at 3.00–3.10 Å, 2 Cr at 3.06–3.17 Å, 2 Nb at 3.09–3.14 Å
   Mg (0.000, 0.755, 0.085): 8 Mg at 2.94–3.27 Å, 2 Nb at 3.03 Å, 2 Cr at 3.03 Å
   Mg (0.000, 0.000, 0.325): 2 Nb at 2.96 Å, 10 Mg at 3.00–3.23 Å
   Mg (0.000, 0.500, 0.319): 2 Cr at 2.97 Å, 10 Mg at 2.98–3.27 Å
   Nb (0.500, 0.000, 0.175): 10 Mg at 2.96–3.14 Å, 2 Cr at 3.00 Å
   Cr (0.500, 0.500, 0.167): 10 Mg at 2.97–3.17 Å, 2 Nb at 3.00 Å
B) Amm2, 160.5 Å³ per formula unit, energy above the lowest 0.0 kJ/mol; a = 4.849 Å, b = 6.024 Å, c = 10.990 Å
   Mg (0.500, 0.257, 0.076): 8 Mg at 2.93–3.21 Å, 2 Nb at 2.97–3.30 Å, 2 Cr at 3.10 Å
   Mg (0.500, 0.000, 0.332): 10 Mg at 2.98–3.21 Å, 2 Nb at 3.02 Å
   Mg (0.000, 0.739, 0.421): 8 Mg at 2.88–3.14 Å, 2 Cr at 2.91–3.35 Å, 2 Nb at 3.07 Å
   Mg (0.000, 0.000, 0.174): 10 Mg at 2.98–3.14 Å, 2 Cr at 3.02 Å
   Nb (0.500, 0.500, 0.311): 2 Cr at 2.76 Å, 10 Mg at 2.97–3.30 Å
   Cr (0.000, 0.500, 0.190): 2 Nb at 2.76 Å, 10 Mg at 2.91–3.35 Å